## Crystal structure (computed, machine-learned potential, ±0.05 eV/atom)

### WMn2Al
Space group Fm-3m (No. 225), 16 atoms in the conventional cell
Cell: a = 5.892 Å
Mn ×8 at 0.2500 0.2500 0.7500; neighbours 4 W at 2.55 Å, 4 Al at 2.55 Å, 6 Mn at 2.95 Å
Al ×4 at 0.5000 0.0000 0.5000; neighbours 8 Mn at 2.55 Å, 6 W at 2.95 Å
W ×4 at 0.5000 0.5000 0.5000; neighbours 8 Mn at 2.55 Å, 6 Al at 2.95 Å
Volume 51.1 Å³ per formula unit, formation energy -0.160 eV/atom